SbPO5 polymorphs (computed, ±1.1 kcal/mol)

1) Fddd, 84.2 Å³ per formula unit, energy above the lowest 7.3 kcal/mol
   Sb: 6 O at 1.88–2.02 Å
   P: 4 O at 1.53–1.54 Å
   O: 1 P at 1.53 Å, 1 Sb at 2.02 Å
   O: 2 Sb at 1.88 Å
   O: 1 P at 1.54 Å, 1 Sb at 2.00 Å
2) C2/c, 85.2 Å³ per formula unit, energy above the lowest 0.0 kcal/mol
   Sb: 6 O at 1.90–1.99 Å
   P: 4 O at 1.52 Å
   O: 1 P at 1.52 Å, 1 Sb at 1.99 Å
   O: 2 Sb at 1.90 Å
   O: 1 P at 1.53 Å, 1 Sb at 1.97 Å

SbSBr polymorphs (±7 meV/atom)

A) Pnma, 77.6 Å³ per formula unit, relative energy 0 meV/atom; a = 8.174 Å, b = 3.916 Å, c = 9.695 Å
   Sb (0.624, 0.250, 0.367): 3 S at 2.48–2.65 Å, 2 Br at 2.92 Å
   S (0.337, 0.250, 0.452): 3 Sb at 2.48–2.65 Å
   Br (0.015, 0.250, 0.677): 2 Sb at 2.92 Å

B) Pna2_1, 77.6 Å³ per formula unit, relative energy 0 meV/atom; a = 8.183 Å, b = 9.678 Å, c = 3.918 Å
   Sb (0.623, 0.867, 0.265): 3 S at 2.48–2.66 Å, 2 Br at 2.91–2.93 Å
   S (0.337, 0.952, 0.262): 3 Sb at 2.48–2.66 Å
   Br (0.014, 0.176, 0.260): 2 Sb at 2.91–2.93 Å

SbSI2 polymorphs

a) P1, 166.5 Å³ per formula unit, relative energy 17 meV/atom; a = 6.763 Å, b = 7.026 Å, c = 8.083 Å, α = 87.9 °, β = 81.2 °, γ = 61.4 °
   Sb (0.755, 0.270, 0.292): 2 S at 2.58–2.90 Å, 2 I at 2.72–2.77 Å
   Sb (0.737, 0.164, 0.823): 2 S at 2.30–2.35 Å, 2 I at 2.69 Å
   S (0.972, 0.178, 0.590): 2 Sb at 2.30–2.90 Å
   S (0.603, 0.451, 0.023): 2 Sb at 2.35–2.58 Å
   I (0.946, 0.796, 0.986): 1 Sb at 2.69 Å
   I (0.457, 0.674, 0.429): 1 Sb at 2.72 Å
   I (0.378, 0.169, 0.716): 1 Sb at 2.69 Å
   I (0.152, 0.299, 0.210): 1 Sb at 2.77 Å
b) P1, 164.9 Å³ per formula unit, relative energy 0 meV/atom; a = 5.677 Å, b = 6.193 Å, c = 9.581 Å, α = 81.6 °, β = 88.9 °, γ = 81.8 °
   Sb (0.639, 0.778, 0.622): 2 S at 2.43–2.46 Å, 1 I at 2.77 Å
   Sb (0.134, 0.726, 0.893): 2 S at 2.42–2.46 Å, 1 I at 2.77 Å
   S (0.204, 0.792, 0.641): 2 Sb at 2.42–2.46 Å
   S (0.699, 0.804, 0.869): 2 Sb at 2.43–2.46 Å
   I (0.193, 0.270, 0.928): 1 Sb at 2.77 Å
   I (0.622, 0.218, 0.512): 1 Sb at 2.77 Å
   I (0.433, 0.781, 0.255): 2 I at 2.71–3.26 Å
   I (0.007, 0.633, 0.281): 2 I at 2.71–3.26 Å